## Crystal structure (calculated, machine-learned potential, ±1.2 kcal/mol per atom)

Ce3Rh2Ga2
Space group Pbcm (No. 57), 28 atoms in the conventional cell
Cell: a = 5.647 Å, b = 8.053 Å, c = 13.551 Å
Ce ×4 at 0.6318 0.7589 0.7500; neighbours 5 Ga at 3.07–3.39 Å, 4 Rh at 3.08–3.17 Å, 8 Ce at 3.59–4.29 Å
Ce ×8 at 0.1544 0.8991 0.5965; neighbours 4 Rh at 2.88–3.18 Å, 5 Ga at 3.13–3.37 Å, 9 Ce at 3.54–4.97 Å
Ga ×4 at 0.1336 0.6077 0.7500; neighbours 2 Rh at 2.58 Å, 7 Ce at 3.07–3.14 Å
Ga ×4 at 0.6467 0.7500 0.5000; neighbours 4 Rh at 2.61–2.66 Å, 8 Ce at 3.30–3.39 Å
Rh ×8 at 0.3684 0.5344 0.5925; neighbours 3 Ga at 2.58–2.66 Å, 6 Ce at 2.88–3.18 Å, 1 Rh at 2.97 Å
Volume 154.1 Å³ per formula unit, formation energy -132 kcal/mol